## Crystal structures (computed, ±0.9 kcal/mol per atom)

MgMo3WTe2Se4S2
Space group Cm (No. 8), 26 atoms in the conventional cell
Cell: a = 5.733 Å, b = 3.310 Å, c = 39.364 Å, β = 92.71 °
Mg ×2 at 0.5902 0.5000 0.6320
Te ×2 at 0.1439 0.5000 0.2970
Te ×2 at 0.1751 0.5000 0.3930
Mo ×2 at 0.6749 0.5000 0.8953
Mo ×2 at 0.7175 0.0000 0.5180
Mo ×2 at 0.9573 0.5000 0.7376
W ×2 at 0.9929 0.0000 0.3449
Se ×2 at 0.0219 0.5000 0.9373
Se ×2 at 0.5646 0.5000 0.5602
Se ×2 at 0.9946 0.5000 0.8533
Se ×2 at 0.5372 0.5000 0.4759
S ×2 at 0.6115 0.5000 0.6993
S ×2 at 0.6364 0.5000 0.7759
Volume 373.1 Å³ per formula unit, formation energy −162 kcal/mol

CrUO4
Space group Pbcn (No. 60), 24 atoms in the conventional cell
Cell: a = 4.864 Å, b = 11.780 Å, c = 5.057 Å
U ×4 at 0.0000 0.6674 0.7500
Cr ×4 at 0.5000 0.4370 0.7500
O ×8 at 0.2204 0.1883 0.0947
O ×8 at 0.7261 0.4476 0.4287
Volume 72.4 Å³ per formula unit, formation energy −422 kcal/mol

KSmMo2O8
Space group I-4 (No. 82), 24 atoms in the conventional cell
Cell: a = 5.326 Å, c = 11.721 Å
K ×2 at 0.0000 0.0000 0.5000
Sm ×2 at 0.5000 0.0000 0.7500
Mo ×2 at 0.5000 0.5000 0.5000
Mo ×2 at 0.5000 0.0000 0.2500
O ×8 at 0.3737 0.7401 0.5879
O ×8 at 0.1595 0.2628 0.6730
Volume 166.2 Å³ per formula unit, formation energy −701 kcal/mol
Same arrangement of atoms: LiNdMo2O8, NaLaW2O8